Relaxed crystal structure (calculated, ±3 kJ/mol per atom)

### NaErF4
Space group P4/mmm (No. 123), 6 atoms in the conventional cell
Cell: a = 3.767 Å, c = 5.425 Å
Na ×1 at 0.0000 0.0000 0.0000; neighbours 8 F at 2.38 Å
Er ×1 at 0.5000 0.5000 0.5000; neighbours 8 F at 2.26 Å
F ×4 at 0.5000 0.0000 0.7309; neighbours 2 Er at 2.26 Å, 2 Na at 2.38 Å
Volume 77.0 Å³ per formula unit, formation energy -2296 kJ/mol
Same arrangement of atoms: PaInO4, YPaO4, CeUO4, BaCaI4

* * *

Relaxed crystal structures (±1.2 kcal/mol per atom)

### Pb4Er3F17
Space group P1 (No. 1), 48 atoms in the conventional cell
Cell: a = 9.012 Å, b = 9.050 Å, c = 9.084 Å, α = 72.59 °, β = 72.66 °, γ = 72.94 °
Er ×1 at 0.4670 0.1574 0.6130; neighbours 8 F at 2.21–2.29 Å
Er ×1 at 0.6125 0.4664 0.1606; neighbours 8 F at 2.21–2.31 Å
Er ×1 at 0.1823 0.6117 0.4687; neighbours 9 F at 2.23–2.40 Å
Er ×1 at 0.8432 0.3893 0.5316; neighbours 8 F at 2.21–2.31 Å
Er ×1 at 0.3895 0.5341 0.8319; neighbours 9 F at 2.20–2.88 Å
Er ×1 at 0.5225 0.8216 0.3979; neighbours 9 F at 2.22–2.41 Å
Pb ×1 at 0.8985 0.0387 0.3224; neighbours 7 F at 2.47–2.64 Å
Pb ×1 at 0.2656 0.2577 0.2638; neighbours 10 F at 2.48–2.93 Å
Pb ×1 at 0.0555 0.3215 0.8912; neighbours 9 F at 2.50–2.91 Å
Pb ×1 at 0.7047 0.0972 0.9633; neighbours 8 F at 2.42–2.76 Å
Pb ×1 at 0.3260 0.8867 0.0570; neighbours 10 F at 2.50–2.97 Å
Pb ×1 at 0.9540 0.6945 0.1141; neighbours 8 F at 2.38–2.79 Å
Pb ×1 at 0.7414 0.7349 0.7344; neighbours 10 F at 2.38–2.90 Å
Pb ×1 at 0.1050 0.9489 0.7115; neighbours 8 F at 2.40–2.79 Å
F ×1 at 0.9830 0.9837 0.9899; neighbours 3 Pb at 2.47–2.58 Å
F ×1 at 0.1376 0.1313 0.1322; neighbours 4 Pb at 2.50–2.55 Å
F ×1 at 0.4561 0.0219 0.1776; neighbours 1 Er at 2.36 Å, 3 Pb at 2.48–2.60 Å
F ×1 at 0.3560 0.0439 0.4902; neighbours 2 Er at 2.29–2.34 Å, 2 Pb at 2.52–2.70 Å
F ×1 at 0.0217 0.1779 0.4489; neighbours 1 Er at 2.27 Å, 3 Pb at 2.49–2.78 Å
F ×1 at 0.2543 0.0749 0.7966; neighbours 1 Er at 2.28 Å, 3 Pb at 2.40–2.61 Å
F ×1 at 0.7940 0.2515 0.0832; neighbours 1 Er at 2.28 Å, 3 Pb at 2.42–2.64 Å
F ×1 at 0.4929 0.3558 0.0403; neighbours 2 Er at 2.31 Å, 2 Pb at 2.57–2.68 Å
F ×1 at 0.5429 0.2632 0.3510; neighbours 2 Er at 2.21–2.26 Å, 1 Pb at 2.86 Å
F ×1 at 0.1796 0.4465 0.0228; neighbours 1 Er at 2.31 Å, 3 Pb at 2.51–2.70 Å
F ×1 at 0.2582 0.3464 0.5505; neighbours 2 Er at 2.23–2.25 Å, 1 Pb at 2.92 Å
F ×1 at 0.6992 0.2076 0.5896; neighbours 2 Er at 2.21–2.23 Å
F ×1 at 0.0512 0.4899 0.3574; neighbours 2 Er at 2.28–2.40 Å, 2 Pb at 2.56–2.61 Å
F ×1 at 0.3972 0.3031 0.7922; neighbours 2 Er at 2.20–2.23 Å, 1 Pb at 2.91 Å
F ×1 at 0.3476 0.5539 0.2462; neighbours 2 Er at 2.23–2.25 Å, 2 Pb at 2.93–2.97 Å
F ×1 at 0.9248 0.2113 0.7418; neighbours 1 Er at 2.25 Å, 3 Pb at 2.49–2.58 Å
F ×1 at 0.7935 0.4134 0.2999; neighbours 2 Er at 2.21 Å
F ×1 at 0.1818 0.6015 0.7183; neighbours 2 Er at 2.24 Å, 1 Pb at 2.90 Å
F ×1 at 0.4450 0.5725 0.4945; neighbours 3 Er at 2.36–2.88 Å
F ×1 at 0.0751 0.7897 0.2568; neighbours 1 Er at 2.36 Å, 3 Pb at 2.38–2.63 Å
F ×1 at 0.6505 0.4552 0.7352; neighbours 2 Er at 2.22 Å, 1 Pb at 2.88 Å
F ×1 at 0.5897 0.7087 0.1901; neighbours 2 Er at 2.23–2.25 Å, 1 Pb at 2.83 Å
F ×1 at 0.9617 0.5109 0.6409; neighbours 2 Er at 2.31–2.36 Å, 2 Pb at 2.54–2.60 Å
F ×1 at 0.2763 0.8348 0.3822; neighbours 2 Er at 2.23–2.25 Å, 1 Pb at 2.77 Å
F ×1 at 0.7426 0.6499 0.4523; neighbours 2 Er at 2.22–2.24 Å, 1 Pb at 2.88 Å
F ×1 at 0.8262 0.5399 0.9743; neighbours 1 Er at 2.27 Å, 3 Pb at 2.51–2.79 Å
F ×1 at 0.4402 0.7592 0.6645; neighbours 2 Er at 2.22–2.26 Å, 1 Pb at 2.90 Å
F ×1 at 0.5143 0.6406 0.9525; neighbours 2 Er at 2.29–2.32 Å, 2 Pb at 2.54–2.61 Å
F ×1 at 0.2109 0.7376 0.9323; neighbours 1 Er at 2.28 Å, 3 Pb at 2.47–2.57 Å
F ×1 at 0.7395 0.9148 0.2194; neighbours 1 Er at 2.33 Å, 3 Pb at 2.46–2.56 Å
F ×1 at 0.9779 0.8220 0.5441; neighbours 1 Er at 2.34 Å, 3 Pb at 2.47–2.79 Å
F ×1 at 0.6428 0.9538 0.5105; neighbours 2 Er at 2.28–2.41 Å, 2 Pb at 2.55–2.59 Å
F ×1 at 0.5465 0.9764 0.8246; neighbours 1 Er at 2.27 Å, 3 Pb at 2.55–2.76 Å
F ×1 at 0.8576 0.8537 0.8601; neighbours 4 Pb at 2.38–2.57 Å
Volume 328.8 Å³ per formula unit, formation energy -1888 kcal/mol

### Rb3ErF6
Space group I4/mmm (No. 139), 20 atoms in the conventional cell
Cell: a = 6.955 Å, c = 9.527 Å
Rb ×4 at 0.5000 0.0000 0.7500; neighbours 8 F at 2.73–3.48 Å
Rb ×2 at 0.5000 0.5000 0.0000; neighbours 2 F at 2.58 Å
Er ×2 at 0.0000 0.0000 0.0000; neighbours 6 F at 2.14–2.18 Å
F ×8 at 0.8070 0.5000 0.5000; neighbours 1 Er at 2.14 Å, 2 Rb at 2.73 Å
F ×4 at 0.5000 0.5000 0.7292; neighbours 1 Er at 2.18 Å, 5 Rb at 2.58–3.48 Å
Volume 230.5 Å³ per formula unit, formation energy -796 kcal/mol
Same arrangement of atoms: Rb3HoF6, Rb3TmF6, Rb3EuF6, K3YbF6

### Er2S2F
Space group C2/m (No. 12), 10 atoms in the conventional cell
Cell: a = 7.143 Å, b = 5.226 Å, c = 5.408 Å, β = 97.70 °
Er ×4 at 0.7245 0.5000 0.2658; neighbours 1 F at 2.19 Å, 5 S at 2.70–2.78 Å
S ×4 at 0.6655 0.5000 0.7627; neighbours 5 Er at 2.70–2.78 Å
F ×2 at 0.0000 0.5000 0.5000; neighbours 2 Er at 2.19 Å
Volume 100.0 Å³ per formula unit, formation energy -307 kcal/mol

### ErZrF7
Space group P2_1 (No. 4), 18 atoms in the conventional cell
Cell: a = 5.991 Å, b = 5.725 Å, c = 8.153 Å, β = 102.91 °
Er ×2 at 0.8464 0.8011 0.3126; neighbours 8 F at 2.16–2.34 Å
Zr ×2 at 0.6854 0.7938 0.7743; neighbours 6 F at 2.00–2.02 Å
F ×2 at 0.0375 0.5948 0.5181; neighbours 2 Er at 2.16–2.19 Å
F ×2 at 0.5641 0.0569 0.2351; neighbours 1 Zr at 2.01 Å, 1 Er at 2.22 Å
F ×2 at 0.5653 0.5342 0.2450; neighbours 1 Zr at 2.02 Å, 1 Er at 2.25 Å
F ×2 at 0.0639 0.5305 0.2083; neighbours 1 Zr at 2.00 Å, 1 Er at 2.31 Å
F ×2 at 0.7340 0.8002 0.0247; neighbours 1 Zr at 2.00 Å, 1 Er at 2.29 Å
F ×2 at 0.6374 0.7927 0.5235; neighbours 1 Zr at 2.00 Å, 1 Er at 2.34 Å
F ×2 at 0.1008 0.0194 0.2096; neighbours 1 Zr at 2.01 Å, 1 Er at 2.27 Å
Volume 136.3 Å³ per formula unit, formation energy -865 kcal/mol

### ErFe3
Space group R-3m (No. 166), 36 atoms in the conventional cell
Cell: a = 5.088 Å, c = 24.272 Å
Er ×6 at 0.3333 0.6667 0.8085; neighbours 12 Fe at 2.93–3.04 Å, 4 Er at 3.18–3.44 Å
Er ×3 at 0.3333 0.6667 0.6667; neighbours 18 Fe at 2.94–3.22 Å, 2 Er at 3.44 Å
Fe ×18 at 0.5001 0.0002 0.9184; neighbours 7 Fe at 2.46–2.55 Å, 5 Er at 2.93–3.22 Å
Fe ×6 at 0.3333 0.6667 0.9996; neighbours 9 Fe at 2.46–2.94 Å, 3 Er at 2.94 Å
Fe ×3 at 0.6667 0.3333 0.8333; neighbours 6 Fe at 2.53 Å, 6 Er at 3.00 Å
Volume 60.5 Å³ per formula unit, formation energy -6 kcal/mol
Same arrangement of atoms: HoFe3, YCo3, HoNi3, TmCo3

### Er6Fe23
Space group Fm-3m (No. 225), 116 atoms in the conventional cell
Cell: a = 11.941 Å
Er ×24 at 0.0000 0.2926 0.0000; neighbours 13 Fe at 2.90–3.49 Å, 4 Er at 3.50 Å
Fe ×32 at 0.8249 0.3249 0.8249; neighbours 9 Fe at 2.44–2.59 Å, 3 Er at 2.98 Å
Fe ×4 at 0.0000 0.0000 0.0000; neighbours 8 Fe at 2.51 Å, 6 Er at 3.49 Å
Fe ×24 at 0.7500 0.5000 0.7500; neighbours 8 Fe at 2.44–2.61 Å, 4 Er at 3.03 Å
Fe ×32 at 0.8785 0.8785 0.8785; neighbours 10 Fe at 2.51–2.90 Å, 3 Er at 2.90 Å
Volume 425.6 Å³ per formula unit, formation energy -37 kcal/mol
Same arrangement of atoms: Pr6Mn23, Gd6Mn23, Nd6Mn23, Tb6Cu23